Crystal structures of KYP4O12 (calculated, machine-learned potential, ±12 kJ/mol)

a) C2/c, 229.5 Å³ per formula unit, energy above the lowest 0.0 kJ/mol
   K: 10 O at 2.71–3.34 Å
   Y: 8 O at 2.32–2.38 Å
   P: 4 O at 1.47–1.60 Å
   O: 1 to 2 P at 1.47–1.60 Å, 0 to 1 Y at 2.32–2.38 Å, 0 to 1 K at 2.71–3.34 Å

b) P2_1, 231.8 Å³ per formula unit, energy above the lowest 0.5 kJ/mol
   K: 9 O at 2.72–3.51 Å
   Y: 8 O at 2.27–2.41 Å
   P: 4 O at 1.48–1.60 Å
   O: 1 to 2 P at 1.48–1.60 Å, 0 to 1 Y at 2.27–2.41 Å, 0 to 1 K at 2.72–3.51 Å


Crystal structures of KYb3 (±0.6 kcal/mol)

A) Fm-3m, 186.3 Å³ per formula unit, energy above the lowest 0.7 kcal/mol; a = 9.066 Å
   K (0.000, 0.500, 0.000): 14 Yb at 3.93–4.53 Å
   Yb (0.750, 0.250, 0.250): 10 Yb at 3.93–4.53 Å, 4 K at 3.93 Å
   Yb (0.000, 0.000, 0.000): 8 Yb at 3.93 Å, 6 K at 4.53 Å
B) I4/mmm, 189.5 Å³ per formula unit, energy above the lowest 0.0 kcal/mol; a = 5.747 Å, c = 11.474 Å
   K (0.500, 0.500, 0.500): 12 Yb at 4.06 Å
   Yb (0.000, 0.500, 0.250): 8 Yb at 4.06 Å, 4 K at 4.06 Å
   Yb (0.500, 0.500, 0.000): 8 Yb at 4.06 Å, 4 K at 4.06 Å


Crystal structures of KZnBr3O2 (±1.1 kcal/mol)

a) P2_12_12_1, 195.7 Å³ per formula unit, relative energy 0.0 kcal/mol; a = 6.306 Å, b = 8.593 Å, c = 14.443 Å
   K (0.101, 0.602, 0.616): 1 O at 3.03 Å, 6 Br at 3.21–3.51 Å
   Zn (0.496, 0.349, 0.448): 4 Br at 2.36–2.47 Å
   Br (0.604, 0.257, 0.301): 1 Zn at 2.36 Å, 2 K at 3.21–3.31 Å
   Br (0.604, 0.145, 0.559): 2 Zn at 2.47 Å, 1 K at 3.30 Å
   Br (0.594, 0.591, 0.516): 1 Zn at 2.38 Å, 3 K at 3.26–3.51 Å
   O (0.910, 0.667, 0.302): 1 O at 1.20 Å, 1 K at 3.03 Å
   O (0.922, 0.570, 0.242): 1 O at 1.20 Å

b) P2_1/c, 189.3 Å³ per formula unit, relative energy 20.9 kcal/mol; a = 6.571 Å, b = 14.261 Å, c = 8.266 Å, β = 102.2 °
   K (0.269, 0.836, 0.509): 2 O at 2.64–2.82 Å, 5 Br at 3.20–3.68 Å
   Zn (0.049, 0.943, 0.848): 2 O at 2.00–2.03 Å, 2 Br at 2.36 Å
   Br (0.199, 0.433, 0.904): 1 Zn at 2.36 Å, 3 K at 3.41–3.68 Å
   Br (0.610, 0.382, 0.604): 1 Zn at 2.36 Å, 2 K at 3.20–3.40 Å
   Br (0.151, 0.181, 0.883): 2 O at 1.69–1.75 Å
   O (0.922, 0.928, 0.046): 1 Br at 1.75 Å, 2 Zn at 2.00–2.03 Å
   O (0.074, 0.730, 0.719): 1 Br at 1.69 Å, 2 K at 2.64–2.82 Å

c) P2_1/c, 207.1 Å³ per formula unit, relative energy 6.3 kcal/mol; a = 6.051 Å, b = 14.344 Å, c = 9.732 Å, β = 101.3 °
   K (0.745, 0.226, 0.504): 2 O at 3.00–3.18 Å, 6 Br at 3.25–3.82 Å
   Zn (0.543, 0.000, 0.681): 4 Br at 2.34–2.52 Å
   Br (0.717, 0.589, 0.006): 2 Zn at 2.50 Å, 2 K at 3.41–3.82 Å
   Br (0.184, 0.603, 0.702): 1 Zn at 2.34 Å, 2 K at 3.25–3.31 Å
   Br (0.325, 0.897, 0.786): 1 Zn at 2.35 Å, 2 K at 3.27 Å
   O (0.296, 0.222, 0.790): 1 O at 1.20 Å, 1 K at 3.18 Å
   O (0.178, 0.269, 0.702): 1 O at 1.20 Å, 1 K at 3.00 Å